TiPd3 polymorphs (computed, machine-learned potential, ±7 meV/atom)

1) P6_3/mmc, 57.9 Å³ per formula unit, relative energy 0 meV/atom
   Ti: 12 Pd at 2.74 Å, 6 Ti at 3.87 Å
   Ti: 12 Pd at 2.74 Å, 6 Ti at 3.87 Å
   Pd: 8 Pd at 2.73 Å, 4 Ti at 2.74 Å
   Pd: 8 Pd at 2.73 Å, 4 Ti at 2.74 Å

2) Pm-3m, 57.8 Å³ per formula unit, relative energy 2 meV/atom
   Ti: 12 Pd at 2.73 Å, 6 Ti at 3.87 Å
   Pd: 8 Pd at 2.73 Å, 4 Ti at 2.73 Å

* * *

TiPdSi polymorphs (±1.9 kJ/mol)

a) F-43m, 49.4 Å³ per formula unit, relative energy 67.4 kJ/mol; a = 5.825 Å
   Ti (0.000, 0.000, 0.000): 4 Pd at 2.52 Å, 6 Si at 2.91 Å
   Si (0.000, 0.500, 0.000): 4 Pd at 2.52 Å, 6 Ti at 2.91 Å
   Pd (0.750, 0.750, 0.250): 4 Ti at 2.52 Å, 4 Si at 2.52 Å

b) Pnma, 43.7 Å³ per formula unit, relative energy 0.0 kJ/mol; a = 6.315 Å, b = 3.760 Å, c = 7.362 Å
   Ti (0.029, 0.750, 0.323): 5 Si at 2.63–2.74 Å, 6 Pd at 2.91–2.99 Å, 6 Ti at 3.23–3.76 Å
   Si (0.256, 0.750, 0.626): 4 Pd at 2.40–2.50 Å, 5 Ti at 2.63–2.74 Å
   Pd (0.146, 0.750, 0.938): 4 Si at 2.40–2.50 Å, 2 Pd at 2.78 Å, 6 Ti at 2.91–2.99 Å

* * *

TiPtGe polymorphs (±0.5 kcal/mol)

1) F-43m, 53.2 Å³ per formula unit, relative energy 39.6 kcal/mol; a = 5.971 Å
   Ti (0.500, 0.000, 0.000): 4 Ge at 2.59 Å, 4 Pt at 2.59 Å
   Ge (0.750, 0.750, 0.250): 4 Ti at 2.59 Å, 6 Pt at 2.99 Å
   Pt (0.250, 0.250, 0.750): 4 Ti at 2.59 Å, 6 Ge at 2.99 Å
2) F-43m, 51.9 Å³ per formula unit, relative energy 0.0 kcal/mol; a = 5.923 Å
   Ti (0.750, 0.750, 0.250): 4 Pt at 2.56 Å, 6 Ge at 2.96 Å
   Ge (0.750, 0.750, 0.750): 4 Pt at 2.56 Å, 6 Ti at 2.96 Å
   Pt (0.500, 0.500, 0.500): 4 Ti at 2.56 Å, 4 Ge at 2.56 Å

* * *

TiRh polymorphs (±1.3 kJ/mol)

a) Pm-3m, 29.3 Å³ per formula unit, energy above the lowest 3.0 kJ/mol; a = 3.084 Å
   Ti (0.500, 0.500, 0.500): 8 Rh at 2.67 Å, 6 Ti at 3.08 Å
   Rh (0.000, 0.000, 0.000): 8 Ti at 2.67 Å, 6 Rh at 3.08 Å

b) P4/mmm, 29.3 Å³ per formula unit, energy above the lowest 0.0 kJ/mol; a = 2.946 Å, c = 3.372 Å
   Ti (0.500, 0.500, 0.500): 8 Rh at 2.68 Å, 6 Ti at 2.95–3.37 Å
   Rh (0.000, 0.000, 0.000): 8 Ti at 2.68 Å, 6 Rh at 2.95–3.37 Å

* * *

TiRhAs polymorphs (±7 meV/atom)

A) Pnma, 44.4 Å³ per formula unit, relative energy 0 meV/atom; a = 6.338 Å, b = 3.800 Å, c = 7.369 Å
   Ti (0.532, 0.250, 0.681): 5 As at 2.63–2.76 Å, 6 Rh at 2.89–3.05 Å, 6 Ti at 3.30–3.80 Å
   As (0.750, 0.750, 0.878): 4 Rh at 2.41–2.53 Å, 5 Ti at 2.63–2.76 Å
   Rh (0.643, 0.250, 0.063): 4 As at 2.41–2.53 Å, 2 Rh at 2.79 Å, 6 Ti at 2.89–3.05 Å
B) F-43m, 51.4 Å³ per formula unit, relative energy 576 meV/atom; a = 5.901 Å
   Ti (0.250, 0.250, 0.250): 4 Rh at 2.56 Å, 4 As at 2.56 Å
   As (0.500, 0.500, 0.500): 4 Ti at 2.56 Å, 6 Rh at 2.95 Å
   Rh (0.000, 0.500, 0.500): 4 Ti at 2.56 Å, 6 As at 2.95 Å

* * *

TiRuSi polymorphs

A) Pnma, 43.0 Å³ per formula unit, energy above the lowest 59 meV/atom
   Ti: 5 Si at 2.70–2.75 Å, 6 Ru at 2.76–2.92 Å, 6 Ti at 3.17–3.93 Å
   Si: 4 Ru at 2.38–2.41 Å, 5 Ti at 2.70–2.75 Å
   Ru: 4 Si at 2.38–2.41 Å, 6 Ti at 2.76–2.92 Å, 2 Ru at 2.92 Å
B) Ima2, 42.1 Å³ per formula unit, energy above the lowest 0 meV/atom
   Ti: 5 Si at 2.61–2.65 Å, 6 Ru at 2.77–3.07 Å, 6 Ti at 3.19–3.52 Å
   Ti: 6 Si at 2.61–3.24 Å, 6 Ru at 2.79–3.21 Å, 6 Ti at 3.19–3.53 Å
   Ti: 5 Si at 2.60–2.87 Å, 6 Ru at 2.72–2.81 Å, 6 Ti at 3.31–3.53 Å
   Si: 6 Ru at 2.39–2.46 Å, 4 Ti at 2.62–3.24 Å
   Si: 3 Ru at 2.45–2.48 Å, 6 Ti at 2.60–2.62 Å
   Ru: 4 Si at 2.46–2.48 Å, 6 Ti at 2.77–3.04 Å, 4 Ru at 2.82–3.51 Å
   Ru: 4 Si at 2.39–2.45 Å, 6 Ti at 2.72–3.21 Å, 3 Ru at 2.82–3.02 Å